Lowest-energy products of mixtures of solids, 0 K (calculated)

2 MoO3 + Tc ⟶ 2 MoO2 + TcO2   -118 ± 17 kJ/mol
SiCl4 + Ag: no products of lower energy found
XeF6 + 2 PdF2 ⟶ 2 PdF4 + XeF2   -190 ± 9 kJ/mol
3 SiBr4 + 4 Zr ⟶ 3 Si + 4 ZrBr3   -1066 ± 40 kJ/mol


Average voltages against Li, lowest structures at 0 K (±0.16 V)

composition without Li  step                     Li per unit of it  voltage against Li metal (V)
Mo4O5                   Mo4O5 to LiMo8O10        0 to 0.5           3.79
Mo4P5O24                Mo4P5O24 to Li3Mo4P5O24  0 to 3             3.63


Lowest-energy products of mixtures of solids, 0 K

MoO3 + Re2O7: no products of lower energy found
DyI3 + Ce → Dy + CeI3   −17 ± 2 kcal/mol
SnS2 + OsS2: no products of lower energy found
In2Se3 + 2 MnSe → Mn2In2Se5   −1 ± 6 kcal/mol